# Mg6HfC polymorphs (calculated, ±7 meV/atom)

A) Pm, 173.9 Å³ per formula unit, energy above the lowest 0 meV/atom
   Hf: 1 C at 2.04 Å, 10 Mg at 3.00–3.60 Å, 2 Hf at 3.48 Å
   Mg: 1 C at 2.27 Å, 11 Mg at 2.97–3.48 Å, 1 Hf at 3.60 Å
   Mg: 1 C at 2.15 Å, 9 Mg at 2.97–3.48 Å, 1 Hf at 3.12 Å
   Mg: 9 Mg at 2.98–3.48 Å, 2 Hf at 3.20 Å
   Mg: 2 C at 2.12 Å, 2 Hf at 3.00 Å, 7 Mg at 3.02–3.48 Å
   Mg: 9 Mg at 3.02–3.48 Å, 2 Hf at 3.21 Å
   Mg: 9 Mg at 2.98–3.48 Å, 2 Hf at 3.23 Å
   C: 1 Hf at 2.04 Å, 4 Mg at 2.12–2.27 Å

B) Amm2, 175.8 Å³ per formula unit, energy above the lowest 9 meV/atom
   Hf: 2 C at 2.25 Å, 10 Mg at 3.09–3.27 Å
   Mg: 1 C at 2.13 Å, 8 Mg at 2.92–3.44 Å, 2 Hf at 3.09 Å
   Mg: 1 C at 2.14 Å, 10 Mg at 3.06–3.29 Å, 2 Hf at 3.17 Å
   Mg: 9 Mg at 3.03–3.44 Å, 2 Hf at 3.15–3.27 Å
   Mg: 10 Mg at 2.92–3.28 Å
   C: 3 Mg at 2.13 Å, 2 Hf at 2.25 Å

# Mg6HfCO8 polymorphs (±10 kJ/mol)

1) P1, 173.1 Å³ per formula unit, relative energy 0.0 kJ/mol; a = 3.970 Å, b = 4.053 Å, c = 11.023 Å, α = 80.9 °, β = 81.3 °, γ = 88.9 °
   Hf: 5 O at 2.07–2.85 Å, 2 C at 2.15–2.26 Å
   Mg: 5 to 6 O at 1.98–2.24 Å
   C: 2 O at 1.47–1.51 Å, 2 Hf at 2.15–2.26 Å
   O: 0 to 6 Mg at 1.98–2.24 Å, 0 to 2 Hf at 2.07–2.85 Å, 0 to 1 C at 1.47–1.51 Å

2) P1, 165.7 Å³ per formula unit, relative energy 155.9 kJ/mol; a = 4.107 Å, b = 4.160 Å, c = 9.701 Å, α = 90.4 °, β = 90.1 °, γ = 91.6 °
   Hf: 6 O at 2.03–2.08 Å
   Mg: 5 O at 1.91–2.54 Å
   C: 2 O at 1.48–1.51 Å
   O: 2 to 6 Mg at 1.91–2.54 Å, 0 to 2 Hf at 2.03–2.08 Å, 0 to 1 C at 1.48–1.51 Å

# Mg6HfCo polymorphs (±1.2 kcal/mol)

1) Amm2, 160.4 Å³ per formula unit, energy above the lowest 0.4 kcal/mol; a = 4.795 Å, b = 6.058 Å, c = 11.041 Å
   Hf (0.000, 0.500, 0.191): 2 Co at 2.72 Å, 10 Mg at 2.97–3.32 Å
   Mg (0.500, 0.744, 0.080): 2 Co at 2.92–3.38 Å, 8 Mg at 2.94–3.17 Å, 2 Hf at 3.07 Å
   Mg (0.500, 0.000, 0.326): 10 Mg at 2.98–3.17 Å, 2 Co at 3.04 Å
   Mg (0.000, 0.257, 0.425): 8 Mg at 2.94–3.26 Å, 2 Hf at 2.97–3.32 Å, 2 Co at 3.10 Å
   Mg (0.000, 0.000, 0.166): 10 Mg at 2.98–3.26 Å, 2 Hf at 3.04 Å
   Co (0.500, 0.500, 0.308): 2 Hf at 2.72 Å, 10 Mg at 2.92–3.38 Å
2) Pm, 159.6 Å³ per formula unit, energy above the lowest 0.0 kcal/mol; a = 5.587 Å, b = 4.779 Å, c = 6.102 Å, β = 101.6 °
   Hf (0.603, 0.000, 0.421): 2 Co at 2.51–3.39 Å, 12 Mg at 2.99–3.47 Å
   Mg (0.685, 0.000, 0.951): 1 Co at 2.91 Å, 8 Mg at 2.94–3.25 Å, 2 Hf at 2.99–3.17 Å
   Mg (0.149, 0.000, 0.734): 2 Co at 2.87–3.23 Å, 8 Mg at 2.91–3.24 Å, 2 Hf at 3.26–3.47 Å
   Mg (0.883, 0.500, 0.255): 7 Mg at 2.80–3.11 Å, 2 Co at 2.82 Å, 2 Hf at 3.13 Å
   Mg (0.345, 0.500, 0.083): 9 Mg at 2.88–3.25 Å, 2 Co at 2.93 Å, 2 Hf at 3.29 Å
   Mg (0.336, 0.500, 0.553): 7 Mg at 2.80–3.22 Å, 2 Hf at 3.01 Å, 2 Co at 3.02 Å
   Mg (0.846, 0.500, 0.740): 9 Mg at 2.85–3.17 Å, 2 Hf at 3.21 Å
   Co (0.153, 0.000, 0.264): 2 Hf at 2.51–3.39 Å, 9 Mg at 2.82–3.23 Å

# Mg6HfCr polymorphs (±7 meV/atom)

A) Amm2, 168.6 Å³ per formula unit, energy above the lowest 0 meV/atom; a = 4.935 Å, b = 6.184 Å, c = 11.050 Å
   Hf (0.000, 0.500, 0.182): 2 Cr at 2.90 Å, 10 Mg at 3.06–3.27 Å
   Mg (0.500, 0.744, 0.079): 8 Mg at 3.02–3.17 Å, 2 Cr at 3.06–3.27 Å, 2 Hf at 3.11 Å
   Mg (0.500, 0.000, 0.328): 10 Mg at 3.05–3.17 Å, 2 Cr at 3.09 Å
   Mg (0.000, 0.256, 0.423): 8 Mg at 3.02–3.25 Å, 2 Hf at 3.06–3.27 Å, 2 Cr at 3.11 Å
   Mg (0.000, 0.000, 0.166): 10 Mg at 3.05–3.25 Å, 2 Hf at 3.10 Å
   Cr (0.500, 0.500, 0.320): 2 Hf at 2.90 Å, 10 Mg at 3.06–3.27 Å
B) Amm2, 169.3 Å³ per formula unit, energy above the lowest 20 meV/atom; a = 4.993 Å, b = 6.135 Å, c = 11.052 Å
   Hf (0.500, 0.500, 0.173): 10 Mg at 3.04–3.18 Å, 2 Cr at 3.07 Å
   Mg (0.500, 0.252, 0.421): 8 Mg at 3.04–3.14 Å, 2 Cr at 3.09–3.23 Å, 2 Hf at 3.14–3.18 Å
   Mg (0.000, 0.750, 0.085): 8 Mg at 3.02–3.30 Å, 2 Cr at 3.06 Å, 2 Hf at 3.09 Å
   Mg (0.000, 0.000, 0.320): 10 Mg at 3.02–3.30 Å, 2 Cr at 3.03 Å
   Mg (0.000, 0.500, 0.330): 2 Hf at 3.04 Å, 10 Mg at 3.07–3.21 Å
   Cr (0.500, 0.000, 0.165): 10 Mg at 3.03–3.23 Å, 2 Hf at 3.07 Å

# Mg6HfCu polymorphs (±5 kJ/mol)

a) Amm2, 164.0 Å³ per formula unit, energy above the lowest 0.0 kJ/mol; a = 4.866 Å, b = 6.078 Å, c = 11.093 Å
   Hf (0.500, 0.500, 0.186): 2 Cu at 2.83 Å, 10 Mg at 3.04–3.29 Å
   Mg (0.000, 0.743, 0.080): 8 Mg at 2.96–3.21 Å, 2 Cu at 3.02–3.30 Å, 2 Hf at 3.08 Å
   Mg (0.000, 0.000, 0.323): 10 Mg at 2.99–3.21 Å, 2 Cu at 3.04 Å
   Mg (0.500, 0.254, 0.424): 8 Mg at 2.98–3.26 Å, 2 Hf at 3.04–3.29 Å, 2 Cu at 3.09 Å
   Mg (0.500, 0.000, 0.166): 10 Mg at 2.99–3.26 Å, 2 Hf at 3.05 Å
   Cu (0.000, 0.500, 0.317): 2 Hf at 2.83 Å, 10 Mg at 3.02–3.30 Å
b) Amm2, 163.6 Å³ per formula unit, energy above the lowest 9.0 kJ/mol; a = 4.851 Å, b = 5.937 Å, c = 11.363 Å
   Hf (0.000, 0.500, 0.183): 10 Mg at 2.97–3.23 Å, 2 Cu at 3.00 Å
   Mg (0.000, 0.251, 0.432): 1 Cu at 2.86 Å, 8 Mg at 2.95–3.18 Å, 2 Hf at 3.18–3.23 Å
   Mg (0.500, 0.748, 0.082): 2 Cu at 2.95 Å, 8 Mg at 2.95–3.47 Å, 2 Hf at 3.06 Å
   Mg (0.500, 0.000, 0.306): 10 Mg at 2.95–3.47 Å, 2 Cu at 3.02 Å
   Mg (0.500, 0.500, 0.335): 2 Hf at 2.97 Å, 10 Mg at 2.99–3.23 Å
   Cu (0.000, 0.000, 0.148): 8 Mg at 2.86–3.02 Å, 2 Hf at 3.00 Å

# Mg6HfFe polymorphs (±1.2 kcal/mol)

1) Amm2, 163.3 Å³ per formula unit, energy above the lowest 6.6 kcal/mol; a = 4.935 Å, b = 5.931 Å, c = 11.155 Å
   Hf (0.500, 0.500, 0.177): 2 Fe at 2.97 Å, 10 Mg at 3.00–3.18 Å
   Mg (0.500, 0.251, 0.425): 8 Mg at 2.95–3.15 Å, 2 Fe at 3.05–3.27 Å, 2 Hf at 3.14–3.18 Å
   Mg (0.000, 0.752, 0.084): 8 Mg at 2.93–3.39 Å, 2 Fe at 3.01 Å, 2 Hf at 3.07 Å
   Mg (0.000, 0.000, 0.311): 10 Mg at 2.93–3.39 Å, 2 Fe at 2.96 Å
   Mg (0.000, 0.500, 0.330): 10 Mg at 2.97–3.18 Å, 2 Hf at 3.00 Å
   Fe (0.500, 0.000, 0.165): 10 Mg at 2.96–3.27 Å, 2 Hf at 2.97 Å
2) Amm2, 163.5 Å³ per formula unit, energy above the lowest 0.0 kcal/mol; a = 4.845 Å, b = 6.109 Å, c = 11.050 Å
   Hf (0.500, 0.500, 0.188): 2 Fe at 2.78 Å, 10 Mg at 3.00–3.31 Å
   Mg (0.000, 0.743, 0.080): 2 Fe at 2.97–3.35 Å, 8 Mg at 2.97–3.16 Å, 2 Hf at 3.08 Å
   Mg (0.000, 0.000, 0.327): 10 Mg at 3.00–3.16 Å, 2 Fe at 3.06 Å
   Mg (0.500, 0.258, 0.424): 8 Mg at 2.96–3.25 Å, 2 Hf at 3.00–3.31 Å, 2 Fe at 3.10 Å
   Mg (0.500, 0.000, 0.166): 10 Mg at 3.00–3.25 Å, 2 Hf at 3.06 Å
   Fe (0.000, 0.500, 0.312): 2 Hf at 2.78 Å, 10 Mg at 2.97–3.35 Å